# Relaxed crystal structures (calculated, ±5 kJ/mol per atom)

ZrFe6Ga6
Space group Immm (No. 71), 26 atoms in the conventional cell
Cell: a = 4.984 Å, b = 8.393 Å, c = 8.555 Å
Zr ×2 at 0.5000 0.5000 0.5000; neighbours 8 Ga at 2.78–2.92 Å, 12 Fe at 3.22–3.24 Å
Ga ×4 at 0.5000 0.8316 0.5000; neighbours 6 Fe at 2.57–2.60 Å, 1 Zr at 2.78 Å, 1 Ga at 2.83 Å
Ga ×4 at 0.0000 0.0000 0.6585; neighbours 6 Fe at 2.55 Å, 3 Ga at 2.71–2.86 Å, 1 Zr at 2.92 Å
Ga ×4 at 0.5000 0.0000 0.1775; neighbours 6 Fe at 2.52–2.54 Å, 3 Ga at 2.86–3.04 Å, 2 Zr at 2.92 Å
Fe ×4 at 0.0000 0.2572 0.5000; neighbours 4 Fe at 2.48 Å, 6 Ga at 2.54–2.60 Å, 2 Zr at 3.22 Å
Fe ×8 at 0.2500 0.2500 0.7500; neighbours 4 Fe at 2.48–2.49 Å, 6 Ga at 2.52–2.57 Å, 2 Zr at 3.24 Å
Volume 178.9 Å³ per formula unit, formation energy −389 kJ/mol

Zr2Fe3Ga
Space group P6_3/mmc (No. 194), 12 atoms in the conventional cell
Cell: a = 5.024 Å, c = 8.222 Å
Zr ×4 at 0.3333 0.6667 0.4349; neighbours 9 Fe at 2.94 Å, 3 Ga at 2.95 Å, 4 Zr at 3.04–3.09 Å
Ga ×2 at 0.0000 0.0000 0.5000; neighbours 6 Fe at 2.54 Å, 6 Zr at 2.95 Å
Fe ×6 at 0.8282 0.1718 0.2500; neighbours 4 Fe at 2.43–2.59 Å, 2 Ga at 2.54 Å, 6 Zr at 2.94 Å
Volume 89.9 Å³ per formula unit, formation energy −236 kJ/mol

GdFe5
Space group P6/mmm (No. 191), 6 atoms in the conventional cell
Cell: a = 5.086 Å, c = 3.961 Å
Gd ×1 at 0.0000 0.0000 0.0000; neighbours 18 Fe at 2.94–3.22 Å, 2 Gd at 3.96 Å
Fe ×2 at 0.3333 0.6667 0.0000; neighbours 9 Fe at 2.47–2.94 Å, 3 Gd at 2.94 Å
Fe ×3 at 0.5000 0.0000 0.5000; neighbours 8 Fe at 2.47–2.54 Å, 4 Gd at 3.22 Å
Volume 88.7 Å³ per formula unit, formation energy 0 kJ/mol

GdFe2
Space group Fd-3m (No. 227), 24 atoms in the conventional cell, origin choice 2
Cell: a = 7.350 Å
Gd ×8 at 0.1250 0.1250 0.1250; neighbours 12 Fe at 3.05 Å, 4 Gd at 3.18 Å
Fe ×16 at 0.7500 0.5000 0.7500; neighbours 6 Fe at 2.60 Å, 6 Gd at 3.05 Å
Volume 49.6 Å³ per formula unit, formation energy −9 kJ/mol

Gd2Fe17
Space group P6_3/mmc (No. 194), 38 atoms in the conventional cell
Cell: a = 8.508 Å, c = 8.284 Å
Gd ×2 at 0.0000 0.0000 0.7500; neighbours 18 Fe at 3.00–3.30 Å, 2 Gd at 4.14 Å
Gd ×2 at 0.6667 0.3333 0.2500; neighbours 20 Fe at 2.95–3.21 Å
Fe ×4 at 0.6667 0.3333 0.8934; neighbours 13 Fe at 2.38–2.76 Å, 1 Gd at 2.95 Å
Fe ×6 at 0.5000 0.0000 0.0000; neighbours 10 Fe at 2.45–2.61 Å, 2 Gd at 3.21 Å
Fe ×12 at 0.3722 0.0431 0.7500; neighbours 11 Fe at 2.43–3.53 Å, 2 Gd at 3.00–3.05 Å
Fe ×12 at 0.8339 0.6679 0.0171; neighbours 9 Fe at 2.46–2.67 Å, 3 Gd at 3.12–3.30 Å
Volume 259.6 Å³ per formula unit, formation energy 30 kJ/mol

GdFe2Ge2
Space group I4/mmm (No. 139), 10 atoms in the conventional cell
Cell: a = 3.941 Å, c = 10.727 Å
Gd ×2 at 0.5000 0.5000 0.0000; neighbours 8 Ge at 3.06 Å, 8 Fe at 3.33 Å, 4 Gd at 3.94 Å
Fe ×4 at 0.5000 0.0000 0.2500; neighbours 4 Ge at 2.43 Å, 4 Fe at 2.79 Å, 4 Gd at 3.33 Å
Ge ×4 at 0.5000 0.5000 0.3829; neighbours 4 Fe at 2.43 Å, 1 Ge at 2.51 Å, 4 Gd at 3.06 Å
Volume 83.3 Å³ per formula unit, formation energy −250 kJ/mol